## Crystal structure (computed, ±1.2 kcal/mol per atom)

Ho5Co2Bi
Space group I4/mcm (No. 140), 32 atoms in the conventional cell
Cell: a = 7.557 Å, c = 13.360 Å
Ho ×16 at 0.6570 0.8430 0.3679; neighbours 3 Co at 2.83 Å, 2 Bi at 3.26 Å, 11 Ho at 3.35–4.03 Å
Ho ×4 at 0.5000 0.5000 0.0000; neighbours 4 Co at 2.94 Å, 2 Bi at 3.34 Å, 8 Ho at 3.35 Å
Co ×8 at 0.6351 0.1351 0.5000; neighbours 8 Ho at 2.83–2.94 Å, 1 Co at 2.89 Å
Bi ×4 at 0.5000 0.5000 0.2500; neighbours 10 Ho at 3.26–3.34 Å
Volume 190.7 Å³ per formula unit, formation energy -79 kcal/mol